Crystal structures (computed, from a machine-learned potential, ±5 kJ/mol per atom)

### LiMn3Al2H6O12
Space group P-1 (No. 2), 48 atoms in the conventional cell
Cell: a = 5.755 Å, b = 7.774 Å, c = 9.597 Å, α = 99.98 °, β = 90.10 °, γ = 100.79 °
Li ×2 at 0.6577 0.6548 0.5010
Mn ×2 at 0.9161 0.6651 0.0097
Mn ×2 at 0.4168 0.6650 0.0086
Mn ×2 at 0.2499 0.0002 0.0007
Al ×2 at 0.1692 0.6601 0.4992
Al ×1 at 0.0000 0.0000 0.5000
Al ×1 at 0.5000 0.0000 0.5000
H ×2 at 0.2098 0.8373 0.2910
H ×2 at 0.7088 0.8449 0.2984
H ×2 at 0.9687 0.8218 0.6999
H ×2 at 0.8890 0.4999 0.2922
H ×2 at 0.4411 0.8288 0.7046
H ×2 at 0.3558 0.5173 0.2916
O ×2 at 0.1960 0.7791 0.1162
O ×2 at 0.2149 0.8696 0.3952
O ×2 at 0.7203 0.8835 0.4006
O ×2 at 0.6951 0.7791 0.1153
O ×2 at 0.9681 0.8068 0.5977
O ×2 at 0.9646 0.8562 0.9060
O ×2 at 0.8962 0.5228 0.3947
O ×2 at 0.8663 0.4604 0.0994
O ×2 at 0.4631 0.8568 0.9058
O ×2 at 0.4371 0.8097 0.6022
O ×2 at 0.3645 0.4603 0.0976
O ×2 at 0.3701 0.5475 0.3930
Volume 207.6 Å³ per formula unit, formation energy -4630 kJ/mol

---

### LiMn3Al2H6O12
Space group P-1 (No. 2), 48 atoms in the conventional cell
Cell: a = 5.823 Å, b = 7.656 Å, c = 10.408 Å, α = 111.10 °, β = 98.16 °, γ = 101.43 °
Li ×2 at 0.4191 0.6531 0.4971
Mn ×2 at 0.1698 0.1646 0.9965
Mn ×2 at 0.6687 0.1659 0.9980
Mn ×1 at 0.0000 0.5000 0.0000
Mn ×1 at 0.5000 0.5000 0.0000
Al ×2 at 0.9086 0.6581 0.4968
Al ×2 at 0.7445 0.0000 0.5019
H ×2 at 0.0411 0.4298 0.2916
H ×2 at 0.5802 0.4447 0.2907
H ×2 at 0.1171 0.2189 0.7073
H ×2 at 0.7370 0.1103 0.3026
H ×2 at 0.6028 0.2155 0.7092
H ×2 at 0.2133 0.1060 0.2971
O ×2 at 0.8490 0.9983 0.8969
O ×2 at 0.0780 0.4889 0.3941
O ×2 at 0.0125 0.6731 0.9011
O ×2 at 0.3493 0.9957 0.8973
O ×2 at 0.6151 0.5079 0.3921
O ×2 at 0.0675 0.1656 0.6034
O ×2 at 0.5132 0.6689 0.9008
O ×2 at 0.7861 0.1606 0.4048
O ×2 at 0.5639 0.1469 0.6069
O ×2 at 0.6809 0.3351 0.8987
O ×2 at 0.7987 0.6833 0.1105
O ×2 at 0.2453 0.1593 0.3996
Volume 206.3 Å³ per formula unit, formation energy -4633 kJ/mol

---

### Na2LiAlH6
Space group P2_1/c (No. 14), 20 atoms in the conventional cell
Cell: a = 5.127 Å, b = 5.150 Å, c = 8.901 Å, β = 125.21 °
Na ×4 at 0.7470 0.9801 0.2503
Li ×2 at 0.5000 0.0000 0.5000
Al ×2 at 0.0000 0.0000 0.0000
H ×4 at 0.2329 0.7681 0.5301
H ×4 at 0.7033 0.7952 0.9704
H ×4 at 0.8219 0.9895 0.7642
Volume 96.0 Å³ per formula unit, formation energy -285 kJ/mol

Crystal structures (±0.05 eV per atom)

### LiAl2H2O4
Space group Imm2 (No. 44), 18 atoms in the conventional cell
Cell: a = 2.837 Å, b = 15.495 Å, c = 3.689 Å
Li ×2 at 0.5000 0.5000 0.2163; neighbours 4 O at 2.39 Å
Al ×4 at 0.5000 0.6968 0.0169; neighbours 6 O at 1.87–1.93 Å
H ×4 at 0.0000 0.5780 0.8017; neighbours 1 O at 0.99 Å
O ×4 at 0.0000 0.7812 0.0161; neighbours 4 Al at 1.87–1.93 Å
O ×4 at 0.0000 0.6155 0.0206; neighbours 1 H at 0.99 Å, 2 Al at 1.90 Å, 2 Li at 2.39 Å
Volume 81.1 Å³ per formula unit, formation energy -20.17 eV per formula unit

### LiAl2H2O4
Space group Cm (No. 8), 18 atoms in the conventional cell
Cell: a = 16.780 Å, b = 2.899 Å, c = 3.754 Å, β = 90.46 °
Li ×2 at 0.8968 0.0000 0.7143; neighbours 4 O at 1.93–2.39 Å
Al ×2 at 0.6977 0.0000 0.7069; neighbours 6 O at 1.80–2.05 Å
Al ×2 at 0.7963 0.5000 0.2105; neighbours 6 O at 1.88–1.92 Å
H ×2 at 0.5759 0.5000 0.7034; neighbours 1 O at 0.98 Å
H ×2 at 0.9310 0.0000 0.2162; neighbours 1 O at 1.00 Å
O ×2 at 0.7838 0.5000 0.7100; neighbours 4 Al at 1.89–2.05 Å, 2 Li at 2.39 Å
O ×2 at 0.7251 0.0000 0.2079; neighbours 4 Al at 1.88–1.93 Å
O ×2 at 0.6340 0.5000 0.7046; neighbours 1 H at 0.98 Å, 2 Al at 1.80 Å
O ×2 at 0.8711 0.0000 0.2130; neighbours 1 H at 1.00 Å, 2 Al at 1.92 Å, 2 Li at 1.93 Å
Volume 91.3 Å³ per formula unit, formation energy -19.92 eV per formula unit

### LiAlHPO5
Space group P-1 (No. 2), 18 atoms in the conventional cell
Cell: a = 5.010 Å, b = 5.169 Å, c = 7.005 Å, α = 106.57 °, β = 109.33 °, γ = 97.92 °
Li ×2 at 0.7496 0.3905 0.3164; neighbours 5 O at 1.96–2.08 Å
Al ×1 at 0.0000 0.0000 0.0000; neighbours 6 O at 1.89–1.91 Å
Al ×1 at 0.0000 0.0000 0.5000; neighbours 6 O at 1.85–1.92 Å
P ×2 at 0.3254 0.6407 0.2675; neighbours 4 O at 1.53–1.54 Å
H ×2 at 0.3413 0.0708 0.8474; neighbours 1 O at 0.97 Å
O ×2 at 0.6956 0.6685 0.8385; neighbours 1 P at 1.53 Å, 1 Al at 1.89 Å, 1 Li at 2.07 Å
O ×2 at 0.3565 0.2387 0.5716; neighbours 1 P at 1.53 Å, 1 Al at 1.85 Å, 1 Li at 2.07 Å
O ×2 at 0.8798 0.3278 0.6098; neighbours 1 P at 1.54 Å, 1 Al at 1.92 Å, 2 Li at 2.01–2.08 Å
O ×2 at 0.2606 0.7892 0.1042; neighbours 1 P at 1.53 Å, 1 Al at 1.91 Å
O ×2 at 0.1394 0.9593 0.7746; neighbours 1 H at 0.97 Å, 2 Al at 1.90 Å, 1 Li at 1.96 Å
Volume 79.3 Å³ per formula unit, formation energy -24.23 eV per formula unit

### LiAlH2SiO5
Space group Pna2_1 (No. 33), 40 atoms in the conventional cell
Cell: a = 11.693 Å, b = 7.157 Å, c = 5.370 Å
Li ×4 at 0.4234 0.0403 0.3470; neighbours 4 O at 1.96–2.02 Å
Al ×4 at 0.6875 0.5669 0.5822; neighbours 4 O at 1.70–1.81 Å
Si ×4 at 0.6901 0.3458 0.0823; neighbours 4 O at 1.59–1.68 Å
H ×4 at 0.4240 0.1617 0.7826; neighbours 1 O at 0.97 Å
H ×4 at 0.5282 0.2717 0.6829; neighbours 1 O at 0.97 Å
O ×4 at 0.3574 0.5581 0.3338; neighbours 1 Si at 1.60 Å, 1 Al at 1.70 Å
O ×4 at 0.9861 0.3443 0.6623; neighbours 2 H at 0.97 Å, 2 Li at 2.02 Å
O ×4 at 0.3323 0.1823 0.0936; neighbours 1 Si at 1.68 Å, 1 Al at 1.81 Å, 1 Li at 2.00 Å
O ×4 at 0.8581 0.9546 0.8191; neighbours 1 Si at 1.59 Å, 1 Al at 1.71 Å
O ×4 at 0.3367 0.8794 0.5736; neighbours 1 Si at 1.64 Å, 1 Al at 1.79 Å, 1 Li at 1.96 Å
Volume 112.3 Å³ per formula unit, formation energy -24.64 eV per formula unit

### LiAlH2Si2O7
Space group P1 (No. 1), 26 atoms in the conventional cell
Cell: a = 5.005 Å, b = 7.490 Å, c = 8.413 Å, α = 68.44 °, β = 87.26 °, γ = 87.49 °
Li ×1 at 0.7020 0.8278 0.2914; neighbours 4 O at 1.98–2.13 Å
Li ×1 at 0.1901 0.1094 0.7107; neighbours 4 O at 1.87–1.99 Å
Al ×1 at 0.1770 0.0610 0.3910; neighbours 4 O at 1.72–1.79 Å
Al ×1 at 0.6910 0.0927 0.8992; neighbours 4 O at 1.72–1.82 Å
Si ×1 at 0.1965 0.9223 0.0992; neighbours 4 O at 1.59–1.63 Å
Si ×1 at 0.0754 0.5019 0.1524; neighbours 5 O at 1.63–1.81 Å
Si ×1 at 0.6139 0.5122 0.9140; neighbours 4 O at 1.56–1.73 Å
Si ×1 at 0.6793 0.9243 0.6239; neighbours 4 O at 1.61–1.63 Å
H ×1 at 0.6400 0.5136 0.2616; neighbours 1 O at 0.96 Å
H ×1 at 0.5272 0.3868 0.7142; neighbours 1 O at 0.99 Å
H ×1 at 0.0973 0.4807 0.6114; neighbours 1 O at 0.96 Å
H ×1 at 0.1987 0.3849 0.4835; neighbours 1 O at 0.99 Å
O ×1 at 0.3343 0.9627 0.2516; neighbours 1 Si at 1.61 Å, 1 Al at 1.74 Å, 1 Li at 2.04 Å
O ×1 at 0.8881 0.0038 0.0756; neighbours 1 Si at 1.63 Å, 1 Al at 1.72 Å, 1 Li at 2.02 Å
O ×1 at 0.2273 0.6971 0.1424; neighbours 2 Si at 1.59–1.65 Å
O ×1 at 0.3659 0.4471 0.0395; neighbours 2 Si at 1.56–1.81 Å
O ×1 at 0.1177 0.3060 0.3203; neighbours 1 Si at 1.63 Å, 1 Al at 1.72 Å
O ×1 at 0.8823 0.9234 0.4687; neighbours 1 Si at 1.62 Å, 1 Al at 1.79 Å, 1 Li at 2.13 Å
O ×1 at 0.7960 0.5880 0.2514; neighbours 1 H at 0.96 Å, 1 Si at 1.81 Å, 1 Li at 1.98 Å
O ×1 at 0.8263 0.0335 0.7303; neighbours 1 Si at 1.63 Å, 1 Al at 1.74 Å, 1 Li at 1.91 Å
O ×1 at 0.3603 0.0312 0.9217; neighbours 1 Si at 1.62 Å, 1 Al at 1.72 Å, 1 Li at 1.89 Å
O ×1 at 0.6545 0.3538 0.8073; neighbours 1 H at 0.99 Å, 1 Si at 1.73 Å, 1 Al at 1.82 Å
O ×1 at 0.8950 0.4882 0.9987; neighbours 2 Si at 1.58–1.65 Å
O ×1 at 0.5994 0.7096 0.7505; neighbours 2 Si at 1.61 Å
O ×1 at 0.3959 0.0281 0.5567; neighbours 1 Si at 1.61 Å, 1 Al at 1.75 Å, 1 Li at 1.87 Å
O ×1 at 0.2320 0.3921 0.5961; neighbours 2 H at 0.96–0.99 Å, 1 Li at 1.99 Å
Volume 146.4 Å³ per formula unit, formation energy -34.11 eV per formula unit

### LiAlH2SiO5
Space group Pna2_1 (No. 33), 40 atoms in the conventional cell
Cell: a = 11.658 Å, b = 8.183 Å, c = 4.950 Å
Li ×4 at 0.5994 0.5240 0.9104; neighbours 4 O at 1.95–2.08 Å
Al ×4 at 0.2878 0.1505 0.4548; neighbours 4 O at 1.70–1.82 Å
Si ×4 at 0.7272 0.2020 0.8620; neighbours 4 O at 1.59–1.67 Å
H ×4 at 0.5488 0.2788 0.1987; neighbours 1 O at 0.97 Å
H ×4 at 0.5443 0.6842 0.4808; neighbours 1 O at 0.98 Å
O ×4 at 0.1708 0.1455 0.6916; neighbours 1 Si at 1.64 Å, 1 Al at 1.80 Å, 1 Li at 1.95 Å
O ×4 at 0.1529 0.8060 0.1776; neighbours 1 Si at 1.67 Å, 1 Al at 1.82 Å, 1 Li at 2.02 Å
O ×4 at 0.9984 0.1368 0.1315; neighbours 2 H at 0.97 Å, 2 Li at 2.01–2.08 Å
O ×4 at 0.7504 0.7472 0.6696; neighbours 1 Si at 1.59 Å, 1 Al at 1.70 Å
O ×4 at 0.3447 0.9652 0.3628; neighbours 1 Si at 1.60 Å, 1 Al at 1.72 Å
Volume 118.1 Å³ per formula unit, formation energy -24.30 eV per formula unit